Crystal structures (calculated, ±1.5 kcal/mol per atom)

AgAlSnSe4
Space group I-4 (No. 82), 14 atoms in the conventional cell
Cell: a = 5.857 Å, c = 10.655 Å
Al ×2 at 0.0000 0.0000 0.5000
Ag ×2 at 0.5000 0.0000 0.7500
Sn ×2 at 0.0000 0.5000 0.7500
Se ×8 at 0.7627 0.2525 0.8944
Volume 182.8 Å³ per formula unit, formation energy -100 kcal/mol

LiFe8O14F2
Space group P1 (No. 1), 25 atoms in the conventional cell
Cell: a = 4.657 Å, b = 4.658 Å, c = 11.437 Å, α = 89.97 °, β = 89.99 °, γ = 89.99 °
Li ×1 at 0.5056 0.0001 0.1889
Fe ×1 at 0.0085 0.0086 0.0045
Fe ×1 at 0.0046 0.9968 0.2549
Fe ×1 at 0.9771 0.0263 0.5010
Fe ×1 at 0.0141 0.0035 0.7460
Fe ×1 at 0.5034 0.5018 0.1200
Fe ×1 at 0.5151 0.4971 0.6290
Fe ×1 at 0.4762 0.4742 0.8740
Fe ×1 at 0.5104 0.4928 0.3706
O ×1 at 0.1960 0.1892 0.1331
O ×1 at 0.1900 0.1970 0.6161
O ×1 at 0.1865 0.1856 0.8778
O ×1 at 0.1881 0.1859 0.3738
O ×1 at 0.6801 0.3058 0.0011
O ×1 at 0.6957 0.3104 0.2420
O ×1 at 0.6908 0.3183 0.4973
O ×1 at 0.6882 0.3012 0.7588
O ×1 at 0.3151 0.6844 0.0010
O ×1 at 0.3148 0.6903 0.2437
O ×1 at 0.3084 0.6840 0.7568
O ×1 at 0.8132 0.8111 0.1313
O ×1 at 0.8074 0.8230 0.3739
O ×1 at 0.8070 0.8175 0.6183
F ×1 at 0.2996 0.6997 0.4968
F ×1 at 0.8041 0.7955 0.8783
Volume 248.1 Å³ per formula unit, formation energy -881 kcal/mol

BeCo2Ga
Space group Fm-3m (No. 225), 16 atoms in the conventional cell
Cell: a = 5.495 Å
Be ×4 at 0.0000 0.0000 0.0000
Ga ×4 at 0.5000 0.5000 0.5000
Co ×8 at 0.7500 0.7500 0.2500
Volume 41.5 Å³ per formula unit, formation energy -27 kcal/mol

Th2Fe17C
Space group C2/m (No. 12), 40 atoms in the conventional cell
Cell: a = 9.702 Å, b = 8.616 Å, c = 6.498 Å, β = 98.50 °
Th ×4 at 0.6620 0.0000 0.8511
Fe ×8 at 0.5948 0.7465 0.1572
Fe ×4 at 0.3423 0.0000 0.6495
Fe ×2 at 0.0000 0.0000 0.0000
Fe ×4 at 0.2500 0.2500 0.5000
Fe ×4 at 0.9043 0.0000 0.5963
Fe ×4 at 0.5000 0.2177 0.5000
Fe ×8 at 0.3574 0.6432 0.2147
C ×2 at 0.5000 0.0000 0.5000
Volume 268.6 Å³ per formula unit, formation energy -8 kcal/mol